# Relaxed crystal structure (computed, ±0.03 eV per atom)

### K8Li9Mn4O16
Space group P1 (No. 1), 37 atoms in the conventional cell
Cell: a = 5.489 Å, b = 8.572 Å, c = 10.499 Å, α = 88.54 °, β = 78.60 °, γ = 89.40 °
K ×1 at 0.8544 0.0157 0.8489
K ×1 at 0.8666 0.2799 0.3995
K ×1 at 0.6798 0.4615 0.6504
K ×1 at 0.3724 0.2169 0.9057
K ×1 at 0.6061 0.7902 0.0939
K ×1 at 0.3318 0.5097 0.3426
K ×1 at 0.1358 0.7086 0.5928
K ×1 at 0.1559 0.0036 0.1579
Li ×1 at 0.6996 0.5149 0.9275
Li ×1 at 0.7953 0.0050 0.5737
Li ×1 at 0.8977 0.5555 0.2006
Li ×1 at 0.5984 0.7304 0.7901
Li ×1 at 0.6042 0.0453 0.3011
Li ×1 at 0.3865 0.9523 0.6978
Li ×1 at 0.1130 0.4637 0.7992
Li ×1 at 0.1971 0.9840 0.4308
Li ×1 at 0.3037 0.4938 0.0672
Mn ×1 at 0.8005 0.2977 0.0799
Mn ×1 at 0.6996 0.7863 0.4280
Mn ×1 at 0.2938 0.2049 0.5756
Mn ×1 at 0.1613 0.7143 0.9304
O ×1 at 0.9080 0.6739 0.8357
O ×1 at 0.8742 0.3123 0.9082
O ×1 at 0.8679 0.9709 0.3884
O ×1 at 0.8066 0.5912 0.3982
O ×1 at 0.6297 0.7925 0.6037
O ×1 at 0.5504 0.1573 0.6477
O ×1 at 0.6988 0.0988 0.1123
O ×1 at 0.3834 0.5345 0.8766
O ×1 at 0.6320 0.4815 0.1161
O ×1 at 0.3470 0.8961 0.8791
O ×1 at 0.4484 0.8391 0.3538
O ×1 at 0.3626 0.1915 0.4053
O ×1 at 0.2015 0.4019 0.6127
O ×1 at 0.1219 0.0203 0.6133
O ×1 at 0.1368 0.6974 0.1050
O ×1 at 0.0565 0.3414 0.1501
Volume 484.1 Å³ per formula unit, formation energy -69.94 eV per formula unit

* * *

# Relaxed crystal structures (±1.5 kcal/mol per atom)

LiGaH8N4
Space group P2_1 (No. 4), 28 atoms in the conventional cell
Cell: a = 5.839 Å, b = 7.355 Å, c = 5.897 Å, β = 104.21 °
Li ×2 at 0.6078 0.4548 0.8798; neighbours 4 N at 2.06–2.13 Å
Ga ×2 at 0.6456 0.6763 0.3752; neighbours 4 N at 1.91–1.94 Å
H ×2 at 0.8952 0.6695 0.7773; neighbours 1 N at 1.02 Å
H ×2 at 0.6633 0.7885 0.7748; neighbours 1 N at 1.02 Å
H ×2 at 0.2534 0.6100 0.1161; neighbours 1 N at 1.02 Å
H ×2 at 0.2072 0.6908 0.3589; neighbours 1 N at 1.01 Å
H ×2 at 0.9299 0.4708 0.2498; neighbours 1 N at 1.02 Å
H ×2 at 0.7223 0.3506 0.3101; neighbours 1 N at 1.02 Å
H ×2 at 0.8791 0.8555 0.1555; neighbours 1 N at 1.02 Å
H ×2 at 0.8465 0.9730 0.3742; neighbours 1 N at 1.02 Å
N ×2 at 0.7171 0.6720 0.7104; neighbours 2 H at 1.02 Å, 1 Ga at 1.92 Å, 1 Li at 2.07 Å
N ×2 at 0.3123 0.7016 0.2463; neighbours 2 H at 1.01 Å, 1 Ga at 1.92 Å, 1 Li at 2.10 Å
N ×2 at 0.7530 0.4693 0.2348; neighbours 2 H at 1.02 Å, 1 Ga at 1.91 Å, 1 Li at 2.06 Å
N ×2 at 0.7567 0.8909 0.2440; neighbours 2 H at 1.02 Å, 1 Ga at 1.94 Å, 1 Li at 2.13 Å
Volume 122.7 Å³ per formula unit, formation energy -137 kcal/mol

KH2PO4
Space group Pc (No. 7), 32 atoms in the conventional cell
Cell: a = 6.072 Å, b = 4.486 Å, c = 14.126 Å, β = 92.22 °
K ×2 at 0.2275 0.7486 0.8686; neighbours 8 O at 2.70–3.29 Å
K ×2 at 0.7656 0.2550 0.6294; neighbours 8 O at 2.63–3.22 Å
P ×2 at 0.2730 0.7814 0.6297; neighbours 4 O at 1.50–1.58 Å
P ×2 at 0.7474 0.2936 0.8720; neighbours 4 O at 1.50–1.58 Å
H ×2 at 0.2621 0.2412 0.6905; neighbours 1 O at 1.01 Å
H ×2 at 0.7311 0.7443 0.8090; neighbours 1 O at 1.01 Å
H ×2 at 0.0275 0.7887 0.5124; neighbours 1 O at 1.01 Å
H ×2 at 0.5129 0.2342 0.9846; neighbours 1 O at 1.02 Å
O ×2 at 0.3441 0.0453 0.6972; neighbours 1 H at 1.01 Å, 1 P at 1.57 Å, 2 K at 2.88–2.92 Å
O ×2 at 0.6522 0.5469 0.8044; neighbours 1 H at 1.01 Å, 1 P at 1.58 Å, 2 K at 2.90 Å
O ×2 at 0.1118 0.9371 0.5541; neighbours 1 H at 1.01 Å, 1 P at 1.58 Å, 2 K at 2.79–3.08 Å
O ×2 at 0.8977 0.4299 0.9477; neighbours 1 P at 1.51 Å, 2 K at 2.73–3.06 Å
O ×2 at 0.4748 0.6679 0.5827; neighbours 1 P at 1.51 Å, 2 K at 2.63–3.22 Å
O ×2 at 0.5355 0.1603 0.9174; neighbours 1 H at 1.02 Å, 1 P at 1.58 Å, 2 K at 2.70–3.29 Å
O ×2 at 0.1513 0.5485 0.6838; neighbours 1 P at 1.50 Å, 2 K at 2.77 Å
O ×2 at 0.8473 0.0536 0.8132; neighbours 1 P at 1.50 Å, 2 K at 2.77 Å
Volume 96.1 Å³ per formula unit, formation energy -378 kcal/mol

Li7Co3Mn2O12
Space group Cm (No. 8), 48 atoms in the conventional cell
Cell: a = 14.835 Å, b = 2.816 Å, c = 9.961 Å, β = 110.47 °
Li ×2 at 0.8293 0.0000 0.0905; neighbours 6 O at 2.02–2.20 Å
Li ×2 at 0.6656 0.5000 0.4375; neighbours 6 O at 2.00–2.28 Å
Li ×2 at 0.5051 0.0000 0.7299; neighbours 6 O at 1.87–2.26 Å
Li ×2 at 0.6604 0.5000 0.8874; neighbours 6 O at 1.87–2.38 Å
Li ×2 at 0.9991 0.5000 0.2640; neighbours 6 O at 1.89–2.19 Å
Li ×2 at 0.8341 0.0000 0.5788; neighbours 6 O at 2.00–2.19 Å
Li ×2 at 0.6577 0.0000 0.6617; neighbours 6 O at 1.94–2.16 Å
Mn ×2 at 0.5030 0.5000 0.0041; neighbours 6 O at 1.88–1.92 Å, 2 Mn at 2.82 Å
Mn ×2 at 0.8283 0.5000 0.8253; neighbours 6 O at 1.74–2.10 Å, 2 Mn at 2.82 Å
Co ×2 at 0.8335 0.5000 0.3342; neighbours 6 O at 1.89–1.93 Å
Co ×2 at 0.6685 0.0000 0.1695; neighbours 6 O at 1.89–1.96 Å
Co ×2 at 0.5027 0.5000 0.5016; neighbours 6 O at 1.87–1.99 Å
O ×2 at 0.9259 0.5000 0.0368; neighbours 3 Mn at 1.91–2.10 Å, 3 Li at 2.14–2.20 Å
O ×2 at 0.7534 0.0000 0.3615; neighbours 3 Co at 1.89–1.92 Å, 3 Li at 2.08–2.22 Å
O ×2 at 0.5775 0.5000 0.6965; neighbours 5 Li at 1.87–1.95 Å, 1 Co at 1.87 Å
O ×2 at 0.7615 0.0000 0.8758; neighbours 2 Mn at 1.89 Å, 4 Li at 2.02–2.15 Å
O ×2 at 0.5874 0.5000 0.1956; neighbours 1 Mn at 1.88 Å, 2 Co at 1.93 Å, 3 Li at 2.19–2.28 Å
O ×2 at 0.9199 0.5000 0.5257; neighbours 3 Co at 1.89–1.94 Å, 3 Li at 1.98–2.09 Å
O ×2 at 0.7452 0.5000 0.1389; neighbours 3 Co at 1.90–1.93 Å, 3 Li at 2.05–2.38 Å
O ×2 at 0.5760 0.0000 0.4607; neighbours 4 Li at 1.89–2.00 Å, 2 Co at 1.91 Å
O ×2 at 0.9154 0.0000 0.8098; neighbours 3 Mn at 1.92–1.95 Å, 3 Li at 2.19–2.26 Å
O ×2 at 0.5800 0.0000 0.9708; neighbours 2 Mn at 1.91 Å, 1 Co at 1.96 Å, 3 Li at 2.19–2.26 Å
O ×2 at 0.9107 0.0000 0.3009; neighbours 3 Co at 1.92–1.99 Å, 3 Li at 2.02–2.04 Å
O ×2 at 0.7626 0.5000 0.6425; neighbours 1 Mn at 1.74 Å, 5 Li at 2.00–2.16 Å
Volume 194.9 Å³ per formula unit, formation energy -1060 kcal/mol

Ni5Se4Cl2O12
Space group P-1 (No. 2), 46 atoms in the conventional cell
Cell: a = 8.039 Å, b = 9.227 Å, c = 9.328 Å, α = 101.91 °, β = 105.64 °, γ = 91.82 °
Ni ×2 at 0.5780 0.7438 0.7260; neighbours 5 O at 1.99–2.10 Å, 1 Cl at 2.75 Å
Ni ×2 at 0.7633 0.1934 0.4422; neighbours 4 O at 2.01–2.06 Å, 2 Cl at 2.32–2.47 Å
Ni ×2 at 0.9119 0.4890 0.8221; neighbours 5 O at 2.00–2.13 Å, 1 Cl at 2.35 Å
Ni ×2 at 0.9634 0.1137 0.1308; neighbours 6 O at 2.02–2.10 Å
Ni ×2 at 0.2581 0.8941 0.1943; neighbours 5 O at 2.01–2.26 Å, 1 Cl at 2.35 Å
Se ×2 at 0.8246 0.7649 0.0952; neighbours 3 O at 1.65–1.78 Å
Se ×2 at 0.7158 0.3170 0.1114; neighbours 3 O at 1.70–1.72 Å
Se ×2 at 0.5515 0.3831 0.6750; neighbours 3 O at 1.69–1.72 Å
Se ×2 at 0.1572 0.1062 0.4308; neighbours 3 O at 1.69–1.74 Å
Cl ×2 at 0.9829 0.3695 0.6013; neighbours 2 Ni at 2.32–2.35 Å
Cl ×2 at 0.5527 0.9843 0.2774; neighbours 3 Ni at 2.35–2.75 Å
O ×2 at 0.7139 0.1343 0.0215; neighbours 1 Se at 1.72 Å, 2 Ni at 2.02–2.05 Å
O ×2 at 0.8926 0.5960 0.0350; neighbours 1 Se at 1.70 Å, 2 Ni at 2.06–2.08 Å
O ×2 at 0.6718 0.5435 0.6890; neighbours 1 Se at 1.70 Å, 2 Ni at 2.02–2.13 Å
O ×2 at 0.9363 0.3356 0.1786; neighbours 1 Se at 1.70 Å, 2 Ni at 2.00–2.03 Å
O ×2 at 0.4492 0.7259 0.4946; neighbours 1 Se at 1.69 Å, 2 Ni at 2.06–2.10 Å
O ×2 at 0.9401 0.0897 0.3442; neighbours 1 Se at 1.70 Å, 2 Ni at 2.05–2.10 Å
O ×2 at 0.6541 0.7750 0.9529; neighbours 1 Se at 1.65 Å, 1 Ni at 1.99 Å
O ×2 at 0.7898 0.8659 0.7313; neighbours 1 Se at 1.74 Å, 3 Ni at 2.00–2.26 Å
O ×2 at 0.3340 0.6925 0.7250; neighbours 1 Se at 1.70 Å, 2 Ni at 2.00–2.06 Å
O ×2 at 0.8027 0.0741 0.6043; neighbours 1 Se at 1.69 Å, 2 Ni at 2.01–2.03 Å
O ×2 at 0.7170 0.3214 0.8004; neighbours 1 Se at 1.72 Å, 2 Ni at 2.01–2.11 Å
O ×2 at 0.9878 0.8855 0.0727; neighbours 1 Se at 1.78 Å, 3 Ni at 2.04–2.15 Å
Volume 324.5 Å³ per formula unit, formation energy -587 kcal/mol

Ca3YN3
Space group P2_1/m (No. 11), 14 atoms in the conventional cell
Cell: a = 8.760 Å, b = 3.629 Å, c = 8.870 Å, β = 110.98 °
Ca ×2 at 0.5533 0.2500 0.6942; neighbours 6 N at 2.48–2.76 Å
Ca ×2 at 0.7733 0.2500 0.4467; neighbours 3 N at 2.30–2.32 Å
Ca ×2 at 0.3376 0.2500 0.9406; neighbours 5 N at 2.44–2.70 Å
Y ×2 at 0.8990 0.7500 0.8433; neighbours 4 N at 2.26–2.37 Å
N ×2 at 0.4309 0.7500 0.8039; neighbours 6 Ca at 2.30–2.48 Å
N ×2 at 0.7217 0.7500 0.5837; neighbours 1 Y at 2.27 Å, 5 Ca at 2.32–2.76 Å
N ×2 at 0.1664 0.7500 0.0401; neighbours 3 Y at 2.26–2.37 Å, 3 Ca at 2.70–2.73 Å
Volume 131.7 Å³ per formula unit, formation energy -161 kcal/mol

UIr
Space group Cmcm (No. 63), 8 atoms in the conventional cell
Cell: a = 3.803 Å, b = 10.800 Å, c = 4.030 Å
U ×4 at 0.5000 0.3621 0.2500; neighbours 7 Ir at 2.80–3.17 Å, 10 U at 3.60–4.03 Å
Ir ×4 at 0.5000 0.0975 0.2500; neighbours 7 U at 2.80–3.17 Å, 2 Ir at 2.92 Å
Volume 41.4 Å³ per formula unit, formation energy -26 kcal/mol